Crystal structures (calculated, ±5 kJ/mol per atom)

### Sr2ZrTiO6
Space group Fm-3m (No. 225), 40 atoms in the conventional cell
Cell: a = 8.010 Å
Sr ×8 at 0.7500 0.7500 0.7500; neighbours 12 O at 2.83 Å
Zr ×4 at 0.5000 0.5000 0.0000; neighbours 6 O at 2.06 Å
Ti ×4 at 0.5000 0.0000 0.0000; neighbours 6 O at 1.94 Å
O ×24 at 0.7426 0.0000 0.0000; neighbours 1 Ti at 1.94 Å, 1 Zr at 2.06 Å, 4 Sr at 2.83 Å
Volume 128.5 Å³ per formula unit, formation energy -3421 kJ/mol
Same arrangement of atoms: Cs2NaSbBr6, Rb2NaYI6, Sr2MgMoO6, Sr2NdNbO6

### LiZn2V2Si2O10
Space group P1 (No. 1), 17 atoms in the conventional cell
Cell: a = 5.315 Å, b = 5.396 Å, c = 7.132 Å, α = 108.12 °, β = 108.76 °, γ = 94.87 °
Li ×1 at 0.0801 0.8360 0.6021; neighbours 4 O at 1.83–2.02 Å
V ×1 at 0.5019 0.9800 0.4989; neighbours 6 O at 1.94–2.06 Å
V ×1 at 0.5055 0.9868 0.0055; neighbours 6 O at 1.75–2.06 Å
Zn ×1 at 0.2584 0.3724 0.7464; neighbours 5 O at 1.98–2.15 Å
Zn ×1 at 0.7185 0.5799 0.2036; neighbours 6 O at 2.00–2.30 Å
Si ×1 at 0.8153 0.5840 0.7357; neighbours 4 O at 1.63 Å
Si ×1 at 0.1713 0.3613 0.2593; neighbours 4 O at 1.62–1.65 Å
O ×1 at 0.6412 0.6487 0.8896; neighbours 1 Si at 1.63 Å, 1 V at 2.05 Å, 2 Zn at 2.15–2.30 Å
O ×1 at 0.7174 0.6972 0.5420; neighbours 1 Si at 1.63 Å, 1 Li at 1.87 Å, 1 V at 2.02 Å, 1 Zn at 2.30 Å
O ×1 at 0.3595 0.3116 0.1145; neighbours 1 Si at 1.64 Å, 1 V at 2.01 Å, 1 Zn at 2.08 Å
O ×1 at 0.2751 0.2506 0.4512; neighbours 1 Si at 1.62 Å, 1 V at 2.01 Å, 1 Zn at 2.04 Å
O ×1 at 0.1600 0.6795 0.3541; neighbours 1 Si at 1.65 Å, 1 Li at 1.91 Å, 1 V at 2.06 Å, 1 Zn at 2.18 Å
O ×1 at 0.8506 0.2371 0.1158; neighbours 1 Si at 1.63 Å, 1 V at 1.95 Å, 1 Zn at 2.02 Å
O ×1 at 0.8285 0.2685 0.6520; neighbours 1 Si at 1.64 Å, 1 V at 1.97 Å, 1 Zn at 2.13 Å
O ×1 at 0.1401 0.7184 0.8536; neighbours 1 Si at 1.64 Å, 1 Zn at 2.02 Å, 1 Li at 2.02 Å, 1 V at 2.06 Å
O ×1 at 0.5640 0.9084 0.2345; neighbours 2 V at 1.75–1.94 Å, 1 Zn at 2.00 Å
O ×1 at 0.4146 0.0541 0.7547; neighbours 1 Li at 1.83 Å, 2 V at 1.86–1.96 Å, 1 Zn at 1.98 Å
Volume 180.2 Å³ per formula unit, formation energy -4164 kJ/mol

### Er2IrNi
Space group Fm-3m (No. 225), 16 atoms in the conventional cell
Cell: a = 6.695 Å
Er ×8 at 0.2500 0.2500 0.7500; neighbours 4 Ir at 2.90 Å, 4 Ni at 2.90 Å, 6 Er at 3.35 Å
Ni ×4 at 0.0000 0.0000 0.5000; neighbours 8 Er at 2.90 Å
Ir ×4 at 0.5000 0.0000 0.5000; neighbours 8 Er at 2.90 Å
Volume 75.0 Å³ per formula unit, formation energy -264 kJ/mol
Same arrangement of atoms: Sc2AgGa, LiGd2Os, Tm2CuZn, Ac2TlSn

### Na2Sc2Al2SiS5O24
Space group P1 (No. 1), 108 atoms in the conventional cell
Cell: a = 8.294 Å, b = 8.323 Å, c = 22.434 Å, α = 90.01 °, β = 90.14 °, γ = 119.87 °
Na: neighbours 5 to 7 O at 2.21–2.93 Å
Sc: neighbours 6 O at 1.86–2.24 Å
Al: neighbours 6 O at 1.71–2.16 Å
Si: neighbours 4 O at 1.60–1.64 Å
S: neighbours 4 O at 1.44–1.49 Å
O: neighbours 0 to 1 Si at 1.60–1.64 Å, 0 to 1 Sc at 1.86–2.24 Å, 0 to 1 Na at 2.21–2.93 Å, 0 to 1 S at 1.44–1.49 Å, 0 to 1 Al at 1.71–2.16 Å
Volume 447.7 Å³ per formula unit, formation energy -8329 kJ/mol

### AgCrZrS4
Space group Pm (No. 6), 28 atoms in the conventional cell
Cell: a = 11.929 Å, b = 3.601 Å, c = 12.305 Å, β = 90.41 °
Zr ×1 at 0.4126 0.5000 0.4020; neighbours 6 S at 2.50–2.62 Å
Zr ×1 at 0.7103 0.5000 0.8290; neighbours 6 S at 2.48–2.73 Å
Zr ×1 at 0.7976 0.5000 0.3265; neighbours 6 S at 2.50–2.74 Å
Zr ×1 at 0.1848 0.0000 0.6818; neighbours 6 S at 2.44–2.83 Å
Cr ×1 at 0.9282 0.0000 0.1002; neighbours 6 S at 2.38–2.50 Å
Cr ×1 at 0.0789 0.5000 0.9099; neighbours 6 S at 2.42–2.48 Å
Cr ×1 at 0.5786 0.0000 0.6004; neighbours 6 S at 2.39–2.49 Å
Cr ×1 at 0.3006 0.0000 0.1630; neighbours 6 S at 2.39–2.63 Å
Ag ×1 at 0.5888 0.5000 0.1143; neighbours 7 S at 2.54–3.02 Å
Ag ×1 at 0.4067 0.0000 0.8985; neighbours 7 S at 2.61–3.22 Å
Ag ×1 at 0.0935 0.0000 0.3705; neighbours 7 S at 2.63–2.95 Å
Ag ×1 at 0.9140 0.5000 0.6143; neighbours 7 S at 2.58–3.08 Å
S ×1 at 0.3821 0.5000 0.0632; neighbours 2 Cr at 2.39 Å, 3 Ag at 2.54–2.73 Å
S ×1 at 0.6220 0.0000 0.9373; neighbours 2 Zr at 2.48 Å, 3 Ag at 2.61–2.86 Å
S ×1 at 0.8850 0.0000 0.4391; neighbours 2 Zr at 2.50 Å, 3 Ag at 2.63–2.83 Å
S ×1 at 0.1203 0.5000 0.5532; neighbours 2 Zr at 2.51 Å, 3 Ag at 2.58–2.90 Å
S ×1 at 0.1225 0.0000 0.0363; neighbours 4 Cr at 2.43–2.63 Å
S ×1 at 0.8856 0.5000 0.9726; neighbours 3 Cr at 2.44 Å, 1 Zr at 2.73 Å
S ×1 at 0.6220 0.5000 0.4683; neighbours 2 Cr at 2.48 Å, 2 Zr at 2.62–2.74 Å
S ×1 at 0.3766 0.0000 0.5478; neighbours 1 Cr at 2.49 Å, 3 Zr at 2.58–2.83 Å
S ×1 at 0.7394 0.0000 0.1877; neighbours 1 Cr at 2.50 Å, 2 Zr at 2.57 Å, 2 Ag at 2.69 Å
S ×1 at 0.2591 0.5000 0.8108; neighbours 1 Cr at 2.48 Å, 2 Zr at 2.55 Å, 2 Ag at 2.73 Å
S ×1 at 0.2374 0.5000 0.2862; neighbours 2 Cr at 2.47 Å, 1 Zr at 2.52 Å, 2 Ag at 2.70 Å
S ×1 at 0.7624 0.0000 0.6855; neighbours 1 Cr at 2.42 Å, 2 Zr at 2.60 Å, 2 Ag at 2.70 Å
S ×1 at 0.9750 0.5000 0.2181; neighbours 2 Cr at 2.38 Å, 1 Zr at 2.51 Å, 2 Ag at 2.95 Å
S ×1 at 0.0162 0.0000 0.7926; neighbours 2 Cr at 2.42 Å, 1 Zr at 2.44 Å, 2 Ag at 3.08 Å
S ×1 at 0.4697 0.0000 0.2726; neighbours 1 Cr at 2.42 Å, 2 Zr at 2.50 Å, 2 Ag at 3.02 Å
S ×1 at 0.5303 0.5000 0.7183; neighbours 2 Cr at 2.39 Å, 1 Zr at 2.53 Å, 2 Ag at 3.22 Å
Volume 132.1 Å³ per formula unit, formation energy -697 kJ/mol

### BaMo6I2O25
Space group C2/c (No. 15), 136 atoms in the conventional cell
Cell: a = 13.616 Å, b = 7.403 Å, c = 20.709 Å, β = 109.03 °
Ba ×4 at 0.5000 0.1196 0.2500; neighbours 9 O at 2.64–3.15 Å
Mo ×8 at 0.2240 0.7161 0.9145; neighbours 6 O at 1.72–2.19 Å
Mo ×8 at 0.2915 0.1275 0.8413; neighbours 6 O at 1.70–2.31 Å
Mo ×8 at 0.9794 0.9906 0.9132; neighbours 6 O at 1.72–2.21 Å
I ×8 at 0.3745 0.1282 0.0033; neighbours 4 O at 1.81–2.04 Å
O ×8 at 0.2890 0.9004 0.0008; neighbours 2 Mo at 2.01–2.19 Å, 1 I at 2.04 Å
O ×8 at 0.2613 0.2214 0.9374; neighbours 1 I at 1.83 Å, 1 Mo at 2.27 Å
O ×8 at 0.4510 0.3606 0.0017; neighbours 1 I at 2.02 Å, 2 Mo at 2.03–2.21 Å
O ×8 at 0.4219 0.0344 0.9380; neighbours 1 I at 1.81 Å, 1 Mo at 2.31 Å
O ×8 at 0.0842 0.8500 0.9216; neighbours 2 Mo at 1.73–2.19 Å
O ×8 at 0.2246 0.9129 0.8601; neighbours 2 Mo at 1.84–1.93 Å
O ×8 at 0.1408 0.5634 0.8614; neighbours 1 Mo at 1.72 Å, 1 Ba at 2.82 Å
O ×8 at 0.3463 0.6350 0.9231; neighbours 2 Mo at 1.72–2.17 Å
O ×8 at 0.3571 0.0314 0.7929; neighbours 1 Mo at 1.70 Å, 1 Ba at 2.64 Å
O ×8 at 0.1817 0.2151 0.7847; neighbours 1 Mo at 1.70 Å, 1 Ba at 2.64 Å
O ×8 at 0.3748 0.3468 0.8592; neighbours 2 Mo at 1.84–1.95 Å
O ×8 at 0.9957 0.1587 0.8605; neighbours 1 Mo at 1.72 Å, 1 Ba at 2.83 Å
O ×4 at 0.5000 0.6936 0.2500; neighbours 1 Ba at 3.15 Å
Volume 493.4 Å³ per formula unit, formation energy -5332 kJ/mol


Crystal structures (±1.2 kcal/mol per atom)

### LiFe3H2P3O12
Space group C2/c (No. 15), 84 atoms in the conventional cell
Cell: a = 11.610 Å, b = 12.451 Å, c = 6.473 Å, β = 114.63 °
Li ×4; neighbours 6 O at 2.12–2.41 Å
Fe ×8; neighbours 6 O at 2.06–2.17 Å
Fe ×4; neighbours 6 O at 2.10–2.19 Å
P ×8; neighbours 4 O at 1.51–1.60 Å
P ×4; neighbours 4 O at 1.54 Å
H ×8; neighbours 1 O at 1.03 Å
O ×8; neighbours 1 P at 1.53 Å, 2 Li at 2.12–2.28 Å, 1 Fe at 2.17 Å
O ×8; neighbours 1 P at 1.51 Å, 2 Fe at 2.08–2.17 Å
O ×8; neighbours 1 H at 1.03 Å, 1 P at 1.60 Å, 1 Fe at 2.19 Å
O ×8; neighbours 1 P at 1.53 Å, 2 Fe at 2.09–2.15 Å, 1 Li at 2.41 Å
O ×8; neighbours 1 P at 1.54 Å, 1 Fe at 2.06 Å
O ×8; neighbours 1 P at 1.54 Å, 2 Fe at 2.10–2.13 Å
Volume 212.6 Å³ per formula unit, formation energy -1028 kcal/mol

### GaN
Space group P1 (No. 1), 100 atoms in the conventional cell
Cell: a = 11.454 Å, b = 11.463 Å, c = 11.879 Å, α = 94.44 °, β = 92.59 °, γ = 100.93 °
Ga: neighbours 0 to 4 N at 1.82–2.31 Å, 0 to 2 Ga at 2.38–2.48 Å
N: neighbours 0 to 1 N at 1.10–1.51 Å, 0 to 4 Ga at 1.82–2.31 Å
Volume 30.5 Å³ per formula unit, formation energy 6 kcal/mol

### Na4CaTiTa4O15
Space group P1 (No. 1), 100 atoms in the conventional cell
Cell: a = 5.429 Å, b = 5.493 Å, c = 38.736 Å, α = 89.69 °, β = 90.00 °, γ = 89.84 °
Na: neighbours 8 to 11 O at 2.31–3.05 Å
Ca: neighbours 10 O at 2.34–3.14 Å
Ta: neighbours 6 O at 1.87–2.11 Å
Ti: neighbours 6 O at 1.84–2.08 Å
O: neighbours 1 to 2 Ta at 1.87–2.11 Å, 0 to 1 Ti at 1.84–2.08 Å, 1 to 4 Na at 2.31–3.05 Å, 0 to 2 Ca at 2.34–3.14 Å
Volume 288.8 Å³ per formula unit, formation energy -1732 kcal/mol

### CsYO2
Space group P6_3/mmc (No. 194), 8 atoms in the conventional cell
Cell: a = 3.514 Å, c = 13.553 Å
Cs ×2; neighbours 6 O at 3.04 Å
Y ×2; neighbours 6 O at 2.32 Å
O ×4; neighbours 3 Y at 2.32 Å, 3 Cs at 3.04 Å
Volume 72.5 Å³ per formula unit, formation energy -278 kcal/mol

### MgSb2O4
Space group P1 (No. 1), 14 atoms in the conventional cell
Cell: a = 5.593 Å, b = 5.600 Å, c = 7.426 Å, α = 75.39 °, β = 75.30 °, γ = 75.18 °
Mg ×1; neighbours 5 O at 1.94–2.27 Å
Mg ×1; neighbours 4 O at 1.97–2.10 Å
Sb ×1; neighbours 3 O at 1.91–1.96 Å
Sb ×1; neighbours 3 O at 1.96–2.02 Å
Sb ×1; neighbours 3 O at 1.97–2.01 Å
Sb ×1; neighbours 5 O at 2.06–2.43 Å
O ×1; neighbours 2 Sb at 1.96–2.21 Å, 1 Mg at 2.10 Å
O ×1; neighbours 1 Sb at 1.96 Å, 1 Mg at 2.01 Å
O ×1; neighbours 2 Sb at 1.92–2.43 Å, 1 Mg at 2.04 Å
O ×1; neighbours 2 Sb at 1.97–2.16 Å, 1 Mg at 2.03 Å
O ×1; neighbours 1 Sb at 1.91 Å, 2 Mg at 1.94–1.97 Å
O ×1; neighbours 1 Mg at 2.01 Å, 2 Sb at 2.01–2.06 Å
O ×1; neighbours 2 Sb at 1.99–2.02 Å, 1 Mg at 2.27 Å
O ×1; neighbours 2 Sb at 1.99–2.07 Å, 1 Mg at 2.08 Å
Volume 106.5 Å³ per formula unit, formation energy -293 kcal/mol

### CdIn3AsTe4
Space group P1 (No. 1), 9 atoms in the conventional cell
Cell: a = 6.176 Å, b = 7.529 Å, c = 7.569 Å, α = 80.69 °, β = 66.19 °, γ = 65.87 °
Cd ×1; neighbours 1 As at 2.63 Å, 3 Te at 2.81–2.83 Å
In ×1; neighbours 1 As at 2.60 Å, 3 Te at 2.79–2.82 Å
In ×1; neighbours 1 As at 2.60 Å, 3 Te at 2.78–2.83 Å
In ×1; neighbours 1 As at 2.61 Å, 3 Te at 2.78–2.81 Å
Te ×1; neighbours 2 In at 2.78 Å, 1 Cd at 2.83 Å
Te ×1; neighbours 2 In at 2.79 Å, 1 Cd at 2.81 Å
Te ×1; neighbours 2 In at 2.78 Å, 1 Cd at 2.81 Å
Te ×1; neighbours 3 In at 2.81–2.83 Å
As ×1; neighbours 3 In at 2.60 Å, 1 Cd at 2.63 Å
Volume 293.8 Å³ per formula unit, formation energy -89 kcal/mol